# Relaxed crystal structures (computed, ±1.2 kcal/mol per atom)

### CeNi4Sn2
Space group I4/mcm (No. 140), 28 atoms in the conventional cell
Cell: a = 7.669 Å, c = 7.827 Å
Ce ×4; neighbours 8 Ni at 3.04 Å, 8 Sn at 3.48 Å, 2 Ce at 3.91 Å
Ni ×16; neighbours 5 Ni at 2.51–3.00 Å, 4 Sn at 2.54–2.64 Å, 2 Ce at 3.04 Å
Sn ×8; neighbours 8 Ni at 2.54–2.64 Å, 1 Sn at 3.46 Å, 4 Ce at 3.48 Å
Volume 115.1 Å³ per formula unit, formation energy -85 kcal/mol

### CsH15B6N3
Space group Pbca (No. 61), 200 atoms in the conventional cell
Cell: a = 7.720 Å, b = 13.992 Å, c = 17.934 Å
Cs ×8; neighbours 8 H at 2.94–3.26 Å, 4 N at 3.14–3.98 Å, 9 B at 3.57–4.07 Å
B ×8; neighbours 1 H at 1.20 Å, 5 B at 1.77 Å, 1 Cs at 3.69 Å
B ×8; neighbours 1 H at 1.19 Å, 5 B at 1.77 Å, 2 Cs at 3.65–3.68 Å
B ×8; neighbours 1 H at 1.20 Å, 5 B at 1.77 Å, 1 Cs at 3.72 Å
B ×8; neighbours 1 H at 1.20 Å, 5 B at 1.77 Å, 1 Cs at 3.73 Å
B ×8; neighbours 1 H at 1.19 Å, 5 B at 1.77 Å, 2 Cs at 3.57–4.07 Å
B ×8; neighbours 1 H at 1.20 Å, 5 B at 1.77 Å, 2 Cs at 3.69–3.72 Å
H ×8; neighbours 1 N at 1.02 Å
H ×8; neighbours 1 N at 1.02 Å
H ×8; neighbours 1 N at 1.02 Å
H ×8; neighbours 1 N at 1.02 Å
H ×8; neighbours 1 N at 1.02 Å
H ×8; neighbours 1 N at 1.02 Å
H ×8; neighbours 1 N at 1.02 Å
H ×8; neighbours 1 N at 1.02 Å
H ×8; neighbours 1 N at 1.01 Å
H ×8; neighbours 1 B at 1.20 Å, 1 Cs at 3.14 Å
H ×8; neighbours 1 B at 1.19 Å, 2 Cs at 3.06–3.14 Å
H ×8; neighbours 1 B at 1.20 Å, 1 Cs at 3.07 Å
H ×8; neighbours 1 B at 1.20 Å, 1 Cs at 3.26 Å
H ×8; neighbours 1 B at 1.19 Å, 1 Cs at 2.94 Å
H ×8; neighbours 1 B at 1.20 Å, 2 Cs at 3.01–3.18 Å
N ×8; neighbours 3 H at 1.02 Å, 1 Cs at 3.98 Å
N ×8; neighbours 3 H at 1.02 Å, 1 Cs at 3.29 Å
N ×8; neighbours 3 H at 1.01 Å, 2 Cs at 3.14–3.67 Å
Volume 242.2 Å³ per formula unit, formation energy -206 kcal/mol

### SrO10
Space group Pm (No. 6), 22 atoms in the conventional cell
Cell: a = 6.024 Å, b = 8.629 Å, c = 6.039 Å, β = 90.38 °
Sr ×2; neighbours 8 O at 2.50–2.73 Å
O ×2; neighbours 1 O at 1.20 Å
O ×2; neighbours 1 O at 1.20 Å
O ×2; neighbours 1 O at 1.28 Å, 1 Sr at 2.57 Å
O ×2; neighbours 1 O at 1.25 Å, 1 Sr at 2.66 Å
O ×2; neighbours 1 O at 1.28 Å, 1 Sr at 2.50 Å
O ×2; neighbours 1 O at 1.24 Å, 1 Sr at 2.71 Å
O ×2; neighbours 1 O at 1.28 Å, 1 Sr at 2.50 Å
O ×2; neighbours 1 O at 1.24 Å, 1 Sr at 2.73 Å
O ×2; neighbours 1 O at 1.24 Å, 1 Sr at 2.67 Å
O ×2; neighbours 1 O at 1.28 Å, 1 Sr at 2.54 Å
Volume 156.9 Å³ per formula unit, formation energy -101 kcal/mol